## Crystal structure (computed, ±0.03 eV/atom)

### Mn3OF8
Space group P1 (No. 1), 48 atoms in the conventional cell
Cell: a = 4.890 Å, b = 4.904 Å, c = 26.545 Å, α = 89.02 °, β = 89.39 °, γ = 60.25 °
Mn ×1 at 0.9613 0.0324 0.9976; neighbours 1 O at 1.81 Å, 5 F at 1.86–2.06 Å
Mn ×1 at 0.0024 0.0296 0.2476; neighbours 1 O at 1.83 Å, 5 F at 1.86–2.11 Å
Mn ×1 at 0.9850 0.9853 0.7476; neighbours 1 O at 1.84 Å, 5 F at 1.86–2.11 Å
Mn ×1 at 0.0512 0.9561 0.4975; neighbours 1 O at 1.82 Å, 5 F at 1.84–2.05 Å
Mn ×1 at 0.3882 0.3075 0.6693; neighbours 1 O at 1.72 Å, 5 F at 1.79–1.99 Å
Mn ×1 at 0.3180 0.3214 0.1693; neighbours 1 O at 1.72 Å, 5 F at 1.79–1.98 Å
Mn ×1 at 0.3602 0.3630 0.4195; neighbours 1 O at 1.73 Å, 5 F at 1.81–2.00 Å
Mn ×1 at 0.2736 0.3300 0.9194; neighbours 1 O at 1.73 Å, 5 F at 1.82–1.99 Å
Mn ×1 at 0.7183 0.6251 0.5837; neighbours 6 F at 1.84–2.10 Å
Mn ×1 at 0.6283 0.6929 0.0839; neighbours 6 F at 1.82–2.10 Å
Mn ×1 at 0.6282 0.6498 0.8338; neighbours 6 F at 1.80–2.05 Å
Mn ×1 at 0.6745 0.7039 0.3339; neighbours 6 F at 1.80–2.06 Å
O ×1 at 0.3482 0.6501 0.4579; neighbours 2 Mn at 1.73–1.82 Å
O ×1 at 0.9836 0.3175 0.9559; neighbours 2 Mn at 1.73–1.81 Å
O ×1 at 0.3049 0.0410 0.2076; neighbours 2 Mn at 1.72–1.83 Å
O ×1 at 0.6766 0.2917 0.7079; neighbours 2 Mn at 1.72–1.84 Å
F ×1 at 0.0630 0.6456 0.7049; neighbours 2 Mn at 1.89 Å
F ×1 at 0.0434 0.6461 0.2063; neighbours 2 Mn at 1.79–2.11 Å
F ×1 at 0.9687 0.6137 0.8756; neighbours 2 Mn at 1.85–1.94 Å
F ×1 at 0.0419 0.6378 0.3795; neighbours 2 Mn at 1.81–2.06 Å
F ×1 at 0.2544 0.6536 0.9547; neighbours 2 Mn at 1.82–2.05 Å
F ×1 at 0.4136 0.6002 0.6256; neighbours 2 Mn at 1.88–1.90 Å
F ×1 at 0.3608 0.6338 0.1265; neighbours 2 Mn at 1.85–1.98 Å
F ×1 at 0.0888 0.2954 0.4572; neighbours 2 Mn at 1.81–2.05 Å
F ×1 at 0.3308 0.0306 0.7063; neighbours 2 Mn at 1.79–2.11 Å
F ×1 at 0.5801 0.3698 0.8744; neighbours 2 Mn at 1.83–1.99 Å
F ×1 at 0.6445 0.3947 0.3760; neighbours 2 Mn at 1.86–1.93 Å
F ×1 at 0.6599 0.3002 0.2051; neighbours 2 Mn at 1.89 Å
F ×1 at 0.3989 0.9068 0.5427; neighbours 2 Mn at 1.84–2.00 Å
F ×1 at 0.2754 0.0081 0.0392; neighbours 2 Mn at 1.86–2.03 Å
F ×1 at 0.3276 0.0084 0.8797; neighbours 2 Mn at 1.82–2.05 Å
F ×1 at 0.3988 0.0240 0.3743; neighbours 2 Mn at 1.83–2.00 Å
F ×1 at 0.6558 0.0004 0.6286; neighbours 2 Mn at 1.80–2.10 Å
F ×1 at 0.6089 0.0112 0.1255; neighbours 2 Mn at 1.89 Å
F ×1 at 0.6098 0.0561 0.9580; neighbours 2 Mn at 1.83–1.98 Å
F ×1 at 0.6944 0.0405 0.4539; neighbours 2 Mn at 1.85–1.97 Å
F ×1 at 0.2999 0.6881 0.7912; neighbours 2 Mn at 1.89 Å
F ×1 at 0.3177 0.7480 0.2904; neighbours 2 Mn at 1.86–2.02 Å
F ×1 at 0.7081 0.0014 0.2913; neighbours 2 Mn at 1.90 Å
F ×1 at 0.6707 0.9263 0.7938; neighbours 2 Mn at 1.80–2.08 Å
F ×1 at 0.9099 0.7470 0.0420; neighbours 2 Mn at 1.88–1.92 Å
F ×1 at 0.0109 0.6514 0.5427; neighbours 2 Mn at 1.84–1.98 Å
F ×1 at 0.7712 0.2645 0.5397; neighbours 2 Mn at 1.84–2.04 Å
F ×1 at 0.6498 0.3856 0.0440; neighbours 2 Mn at 1.82–2.06 Å
F ×1 at 0.0388 0.3538 0.6257; neighbours 2 Mn at 1.84–1.99 Å
F ×1 at 0.0085 0.3694 0.1280; neighbours 2 Mn at 1.79–2.10 Å
F ×1 at 0.9476 0.3929 0.2939; neighbours 2 Mn at 1.80–2.09 Å
F ×1 at 0.9455 0.2973 0.7907; neighbours 2 Mn at 1.86–2.02 Å
Volume 138.2 Å³ per formula unit, formation energy -2.494 eV/atom